# Isostructural A2Ni2Sn, A = Tb, Dy, Ho, Er and Tm, P4/mbm (No. 127) (calculated, ±1.2 kcal/mol per atom)

compound  a (Å)  c (Å)  A–Ni distance (Å)  energy of formation (kcal/mol)
Tb2Ni2Sn  7.303  3.676  2.79               -74
Dy2Ni2Sn  7.286  3.643  2.78               -75
Ho2Ni2Sn  7.269  3.623  2.77               -76
Er2Ni2Sn  7.249  3.608  2.76               -76
Tm2Ni2Sn  7.234  3.590  2.76               -76